## Crystal structures (computed, from a machine-learned potential, ±0.05 eV/atom)

### Mg14VCO16
Space group Pmm2 (No. 25), 32 atoms in the conventional cell
Cell: a = 8.447 Å, b = 8.638 Å, c = 4.108 Å
Mg ×1 at 0.0000 0.0000 0.9956; neighbours 6 O at 2.05–2.12 Å
Mg ×1 at 0.0000 0.5000 0.9987; neighbours 6 O at 1.97–2.20 Å
Mg ×2 at 0.5000 0.2545 0.4887; neighbours 6 O at 2.06–2.25 Å
Mg ×2 at 0.0000 0.2515 0.4953; neighbours 6 O at 2.05–2.17 Å
Mg ×2 at 0.7528 0.0000 0.4955; neighbours 6 O at 2.05–2.19 Å
Mg ×2 at 0.7551 0.5000 0.4987; neighbours 6 O at 2.05–2.27 Å
Mg ×4 at 0.7474 0.2568 0.9947; neighbours 6 O at 2.05–2.22 Å
V ×1 at 0.5000 0.0000 0.9975; neighbours 6 O at 1.90–2.11 Å
C ×1 at 0.5000 0.5000 0.9875; neighbours 1 O at 1.31 Å
O ×2 at 0.7502 0.0000 0.9955; neighbours 5 Mg at 2.05–2.22 Å, 1 V at 2.11 Å
O ×2 at 0.7669 0.5000 0.0010; neighbours 5 Mg at 1.97–2.11 Å
O ×4 at 0.7459 0.2534 0.4941; neighbours 6 Mg at 2.05–2.19 Å
O ×1 at 0.5000 0.0000 0.4913; neighbours 2 V at 2.03–2.08 Å, 4 Mg at 2.14–2.20 Å
O ×1 at 0.5000 0.5000 0.6689; neighbours 1 C at 1.31 Å, 4 Mg at 2.25–2.27 Å
O ×1 at 0.0000 0.0000 0.4956; neighbours 6 Mg at 2.05–2.17 Å
O ×1 at 0.0000 0.5000 0.4991; neighbours 6 Mg at 2.05–2.15 Å
O ×2 at 0.5000 0.2194 0.9855; neighbours 1 V at 1.90 Å, 4 Mg at 2.06–2.12 Å
O ×2 at 0.0000 0.2458 0.9952; neighbours 6 Mg at 2.05–2.20 Å
Volume 299.7 Å³ per formula unit, formation energy −2.760 eV/atom

### KMo3Te3
Space group P6_3/m (No. 176), 14 atoms in the conventional cell
Cell: a = 9.551 Å, c = 4.582 Å
K ×2 at 0.6667 0.3333 0.7500; neighbours 9 Te at 3.56–3.64 Å, 3 Mo at 4.12 Å, 2 K at 4.58 Å
Te ×6 at 0.0634 0.6963 0.7500; neighbours 4 Mo at 2.81–2.86 Å, 3 K at 3.56–3.64 Å
Mo ×6 at 0.1733 0.0306 0.7500; neighbours 8 Mo at 2.65–3.82 Å, 4 Te at 2.81–2.86 Å, 1 K at 4.12 Å
Volume 181.0 Å³ per formula unit, formation energy −0.548 eV/atom

### MgCd2Co2O6
Space group P1 (No. 1), 11 atoms in the conventional cell
Cell: a = 5.261 Å, b = 5.284 Å, c = 5.696 Å, α = 90.54 °, β = 116.19 °, γ = 119.82 °
Mg ×1 at 0.5949 0.7969 0.3964; neighbours 6 O at 2.03–2.13 Å
Cd ×1 at 0.7056 0.3511 0.0590; neighbours 6 O at 2.17–2.50 Å
Cd ×1 at 0.2019 0.5997 0.7984; neighbours 6 O at 2.16–2.52 Å
Co ×1 at 0.3025 0.1597 0.4572; neighbours 6 O at 1.93–2.12 Å
Co ×1 at 0.9506 0.9739 0.9258; neighbours 6 O at 1.90–1.96 Å
O ×1 at 0.1651 0.3627 0.1703; neighbours 2 Co at 1.92–2.03 Å, 1 Mg at 2.06 Å, 2 Cd at 2.18–2.50 Å
O ×1 at 0.1125 0.1548 0.6808; neighbours 2 Co at 1.93–1.96 Å, 1 Mg at 2.13 Å, 2 Cd at 2.19–2.50 Å
O ×1 at 0.5346 0.9522 0.6889; neighbours 2 Co at 1.94–2.09 Å, 1 Mg at 2.06 Å, 2 Cd at 2.16–2.46 Å
O ×1 at 0.3653 0.0041 0.1741; neighbours 2 Co at 1.93–2.02 Å, 1 Mg at 2.06 Å, 2 Cd at 2.19–2.52 Å
O ×1 at 0.7955 0.7960 0.1623; neighbours 2 Co at 1.90–2.12 Å, 1 Mg at 2.03 Å, 2 Cd at 2.17–2.48 Å
O ×1 at 0.7403 0.5781 0.6847; neighbours 2 Co at 1.95–2.03 Å, 1 Mg at 2.10 Å, 2 Cd at 2.16–2.49 Å
Volume 117.8 Å³ per formula unit, formation energy −1.520 eV/atom

### KMnH5S2O10
Space group P1 (No. 1), 19 atoms in the conventional cell
Cell: a = 4.642 Å, b = 5.831 Å, c = 8.214 Å, α = 103.02 °, β = 99.75 °, γ = 96.93 °
K ×1 at 0.0543 0.0065 0.4896; neighbours 10 O at 2.66–3.46 Å
Mn ×1 at 0.0039 0.0072 0.0051; neighbours 6 O at 2.12–2.20 Å
H ×1 at 0.6183 0.2874 0.8891; neighbours 1 O at 0.97 Å
H ×1 at 0.3803 0.7110 0.1358; neighbours 1 O at 0.97 Å
H ×1 at 0.9075 0.3408 0.8216; neighbours 1 O at 0.97 Å
H ×1 at 0.0667 0.6544 0.1773; neighbours 1 O at 0.98 Å
H ×1 at 0.4939 0.5395 0.5169; neighbours 1 O at 1.03 Å
S ×1 at 0.3729 0.6786 0.7562; neighbours 4 O at 1.45–1.55 Å
S ×1 at 0.6202 0.3221 0.2498; neighbours 4 O at 1.46–1.48 Å
O ×1 at 0.7816 0.2175 0.8513; neighbours 2 H at 0.97 Å, 1 Mn at 2.17 Å, 1 K at 3.46 Å
O ×1 at 0.2020 0.7762 0.1504; neighbours 2 H at 0.97 Å, 1 Mn at 2.18 Å, 1 K at 3.04 Å
O ×1 at 0.2002 0.8711 0.7875; neighbours 1 S at 1.46 Å, 1 Mn at 2.18 Å, 1 K at 2.74 Å
O ×1 at 0.8016 0.1324 0.2142; neighbours 1 S at 1.48 Å, 1 Mn at 2.12 Å, 1 K at 2.66 Å
O ×1 at 0.4817 0.7033 0.5920; neighbours 1 H at 1.03 Å, 1 S at 1.55 Å, 2 K at 2.95–3.35 Å
O ×1 at 0.5027 0.3019 0.4031; neighbours 1 S at 1.48 Å, 2 K at 2.83–3.32 Å
O ×1 at 0.2005 0.4428 0.7210; neighbours 1 S at 1.45 Å, 1 K at 2.74 Å
O ×1 at 0.7948 0.5593 0.2796; neighbours 1 S at 1.46 Å, 1 K at 2.78 Å
O ×1 at 0.6310 0.7125 0.8933; neighbours 1 S at 1.46 Å, 1 Mn at 2.20 Å
O ×1 at 0.3759 0.2874 0.1003; neighbours 1 S at 1.48 Å, 1 Mn at 2.13 Å
Volume 210.5 Å³ per formula unit, formation energy −1.606 eV/atom

### Ba2AlSn2F11
Space group P3_2 (No. 145), 48 atoms in the conventional cell
Cell: a = 7.565 Å, c = 15.310 Å
Ba ×3 at 0.4760 0.1681 0.6490; neighbours 10 F at 2.62–3.35 Å
Ba ×3 at 0.1692 0.4699 0.7879; neighbours 10 F at 2.51–3.43 Å
Al ×3 at 0.2007 0.0443 0.8802; neighbours 6 F at 1.77–1.91 Å
Sn ×3 at 0.5836 0.9662 0.8943; neighbours 4 F at 2.03–2.67 Å
Sn ×3 at 0.7548 0.7412 0.7185; neighbours 5 F at 2.10–2.70 Å
F ×3 at 0.6753 0.1991 0.0513; neighbours 1 Sn at 2.20 Å, 2 Ba at 2.62–3.01 Å
F ×3 at 0.5708 0.6051 0.8321; neighbours 1 Sn at 2.14 Å, 2 Ba at 2.66–2.76 Å
F ×3 at 0.1786 0.3808 0.5041; neighbours 1 Al at 1.81 Å, 1 Ba at 2.65 Å, 1 Sn at 2.67 Å
F ×3 at 0.3873 0.1517 0.2119; neighbours 1 Sn at 2.03 Å, 2 Ba at 2.58–3.35 Å
F ×3 at 0.6907 0.5108 0.1982; neighbours 1 Al at 1.91 Å, 1 Sn at 2.12 Å, 2 Ba at 2.89–3.31 Å
F ×3 at 0.3706 0.4364 0.0924; neighbours 2 Sn at 2.08–2.59 Å, 2 Ba at 2.75–3.31 Å
F ×3 at 0.2582 0.9906 0.9853; neighbours 1 Al at 1.77 Å, 1 Ba at 2.51 Å
F ×3 at 0.0607 0.5307 0.9999; neighbours 1 Sn at 2.10 Å, 3 Ba at 2.78–3.43 Å
F ×3 at 0.2389 0.2857 0.9186; neighbours 1 Al at 1.80 Å, 2 Ba at 2.64–3.13 Å, 1 Sn at 2.70 Å
F ×3 at 0.8742 0.0703 0.4377; neighbours 1 Al at 1.79 Å, 2 Ba at 2.72 Å
F ×3 at 0.9333 0.9044 0.8966; neighbours 1 Al at 1.77 Å, 1 Ba at 2.84 Å
Volume 252.9 Å³ per formula unit, formation energy −3.423 eV/atom

### NiXe2F16
Space group Pbca (No. 61), 152 atoms in the conventional cell
Cell: a = 10.649 Å, b = 18.401 Å, c = 10.921 Å
Ni ×8 at 0.9750 0.6246 0.0477; neighbours 6 F at 1.77 Å
Xe ×8 at 0.3011 0.4877 0.3059; neighbours 5 F at 1.82–1.87 Å
Xe ×8 at 0.9781 0.2937 0.5011; neighbours 5 F at 1.82–1.87 Å
F ×8 at 0.6712 0.4787 0.0810; neighbours 1 Xe at 1.86 Å
F ×8 at 0.1899 0.6134 0.8040; neighbours 1 Xe at 1.86 Å
F ×8 at 0.0500 0.1619 0.8641; neighbours 1 Xe at 1.87 Å
F ×8 at 0.5628 0.5560 0.5272; neighbours 1 Ni at 1.77 Å
F ×8 at 0.8854 0.1752 0.4267; neighbours 1 Ni at 1.78 Å
F ×8 at 0.0423 0.6109 0.4577; neighbours 1 Xe at 1.82 Å
F ×8 at 0.6078 0.7165 0.1481; neighbours 1 Xe at 1.86 Å
F ×8 at 0.3902 0.0173 0.6591; neighbours 1 Xe at 1.87 Å
F ×8 at 0.1759 0.8122 0.0728; neighbours 1 Xe at 1.86 Å
F ×8 at 0.4586 0.6739 0.5912; neighbours 1 Ni at 1.78 Å
F ×8 at 0.1062 0.1974 0.3811; neighbours 1 Ni at 1.77 Å
F ×8 at 0.9872 0.9238 0.6876; neighbours 1 Ni at 1.77 Å
F ×8 at 0.1271 0.1890 0.0847; neighbours 1 Xe at 1.86 Å
F ×8 at 0.2570 0.0781 0.2577; neighbours 1 Xe at 1.85 Å
F ×8 at 0.8329 0.5768 0.0233; neighbours 1 Ni at 1.77 Å
F ×8 at 0.1725 0.4638 0.2039; neighbours 1 Xe at 1.82 Å
Volume 267.5 Å³ per formula unit, formation energy −0.749 eV/atom

### ErCd
Space group Pm-3m (No. 221), 2 atoms in the conventional cell
Cell: a = 3.665 Å
Er ×1 at 0.5000 0.5000 0.5000; neighbours 8 Cd at 3.17 Å, 6 Er at 3.67 Å
Cd ×1 at 0.0000 0.0000 0.0000; neighbours 8 Er at 3.17 Å
Volume 49.2 Å³ per formula unit, formation energy −0.361 eV/atom

### Cs3Tl2Cl9
Space group R-3c (No. 167), 84 atoms in the conventional cell
Cell: a = 12.659 Å, c = 17.940 Å
Cs ×18 at 0.0046 0.3333 0.0833; neighbours 12 Cl at 3.58–3.72 Å
Tl ×12 at 0.3333 0.6667 0.3138; neighbours 6 Cl at 2.47–2.71 Å
Cl ×18 at 0.1766 0.6667 0.4167; neighbours 2 Tl at 2.71 Å, 4 Cs at 3.71 Å
Cl ×36 at 0.1597 0.4894 0.2536; neighbours 1 Tl at 2.47 Å, 4 Cs at 3.58–3.64 Å
Volume 414.9 Å³ per formula unit, formation energy −1.562 eV/atom